## Relaxed crystal structures (computed, from a machine-learned potential, ±3 kJ/mol per atom)

### Li4Zr3O8
Space group P2/c (No. 13), 30 atoms in the conventional cell
Cell: a = 5.341 Å, b = 6.126 Å, c = 10.000 Å, β = 101.54 °
Li ×4 at 0.7641 0.3710 0.9977; neighbours 6 O at 2.09–2.30 Å
Li ×2 at 0.0000 0.8333 0.7500; neighbours 6 O at 2.08–2.33 Å
Li ×2 at 0.5000 0.1153 0.7500; neighbours 6 O at 2.14–2.16 Å
Zr ×4 at 0.7683 0.8613 0.0243; neighbours 6 O at 1.98–2.26 Å
Zr ×2 at 0.5000 0.5987 0.7500; neighbours 6 O at 2.01–2.26 Å
O ×4 at 0.6056 0.3717 0.6266; neighbours 2 Zr at 2.01–2.05 Å, 3 Li at 2.11–2.30 Å
O ×4 at 0.3869 0.8701 0.8786; neighbours 3 Li at 2.14–2.22 Å, 3 Zr at 2.16–2.26 Å
O ×4 at 0.1321 0.9003 0.1125; neighbours 2 Zr at 1.98–2.14 Å, 3 Li at 2.13–2.33 Å
O ×4 at 0.8460 0.6396 0.8845; neighbours 2 Zr at 2.05–2.07 Å, 3 Li at 2.08–2.18 Å
Volume 160.3 Å³ per formula unit, formation energy -4519 kJ/mol

---

### Li6Zr2O7
Space group C2/c (No. 15), 60 atoms in the conventional cell
Cell: a = 10.384 Å, b = 5.956 Å, c = 10.159 Å, β = 100.18 °
Li ×8 at 0.0601 0.3559 0.5837; neighbours 5 O at 1.93–2.43 Å
Li ×8 at 0.4332 0.4002 0.8982; neighbours 5 O at 1.98–2.33 Å
Li ×8 at 0.2935 0.8707 0.1045; neighbours 5 O at 1.98–2.27 Å
Zr ×8 at 0.1834 0.1213 0.8647; neighbours 6 O at 2.03–2.16 Å
O ×8 at 0.2537 0.6130 0.2571; neighbours 2 Zr at 2.05–2.12 Å, 4 Li at 2.13–2.43 Å
O ×4 at 0.5000 0.3438 0.2500; neighbours 2 Zr at 2.06 Å, 4 Li at 2.24–2.33 Å
O ×8 at 0.1329 0.6315 0.5023; neighbours 4 Li at 2.04–2.11 Å, 2 Zr at 2.14–2.16 Å
O ×8 at 0.3786 0.6227 0.0217; neighbours 5 Li at 1.93–2.01 Å, 1 Zr at 2.03 Å
Volume 154.6 Å³ per formula unit, formation energy -4125 kJ/mol

---

### Li4ZrO4
Space group P2_1/c (No. 14), 36 atoms in the conventional cell
Cell: a = 5.219 Å, b = 15.036 Å, c = 5.290 Å, β = 115.49 °
Li ×4 at 0.6307 0.2196 0.1277; neighbours 4 O at 1.91–2.10 Å
Li ×4 at 0.7536 0.9895 0.1991; neighbours 4 O at 1.98–2.15 Å
Li ×4 at 0.8577 0.7717 0.4492; neighbours 4 O at 1.95–2.15 Å
Li ×4 at 0.8983 0.6136 0.3105; neighbours 4 O at 1.86–2.08 Å
Zr ×4 at 0.6596 0.3995 0.0821; neighbours 5 O at 1.96–2.29 Å
O ×4 at 0.3945 0.3032 0.8567; neighbours 5 Li at 1.88–2.10 Å, 1 Zr at 2.00 Å
O ×4 at 0.6183 0.5122 0.2873; neighbours 3 Li at 1.98–2.08 Å, 2 Zr at 2.07–2.29 Å
O ×4 at 0.8340 0.3177 0.4049; neighbours 4 Li at 1.86–2.03 Å, 1 Zr at 1.98 Å
O ×4 at 0.9801 0.4053 0.9826; neighbours 4 Li at 1.93–2.15 Å, 1 Zr at 1.96 Å
Volume 93.7 Å³ per formula unit, formation energy -2273 kJ/mol

---

### Li2Zr2O5
Space group Pnna (No. 52), 36 atoms in the conventional cell
Cell: a = 5.510 Å, b = 11.128 Å, c = 8.039 Å
Li ×8 at 0.0607 0.4121 0.9234; neighbours 3 O at 1.85–2.21 Å
Zr ×8 at 0.5337 0.0867 0.8377; neighbours 6 O at 1.98–2.27 Å
O ×4 at 0.4744 0.2500 0.7500; neighbours 2 Zr at 1.98 Å
O ×4 at 0.2500 0.0000 0.3669; neighbours 4 Li at 2.02–2.21 Å, 2 Zr at 2.25 Å
O ×4 at 0.2500 0.0000 0.7227; neighbours 2 Li at 1.85 Å, 2 Zr at 2.06 Å
O ×8 at 0.3838 0.3996 0.4342; neighbours 3 Zr at 2.02–2.27 Å
Volume 123.2 Å³ per formula unit, formation energy -2670 kJ/mol

* * *

## Relaxed crystal structures (±0.05 eV/atom)

### Li8ZrO6
Space group P6_3cm (No. 185), 30 atoms in the conventional cell
Cell: a = 5.650 Å, c = 10.687 Å
Li ×6 at 0.6797 0.6797 0.2683; neighbours 4 O at 1.93–2.03 Å
Li ×6 at 0.5845 0.5845 0.6270; neighbours 4 O at 1.93–2.42 Å
Li ×4 at 0.6667 0.3333 0.9049; neighbours 4 O at 1.94–2.05 Å
Zr ×2 at 0.0000 0.0000 0.4956; neighbours 4 O at 1.95–1.99 Å
O ×6 at 0.6665 0.6665 0.4491; neighbours 4 Li at 1.93–1.96 Å, 1 Zr at 1.95 Å
O ×4 at 0.6667 0.3333 0.7127; neighbours 7 Li at 1.93–2.05 Å
O ×2 at 0.0000 0.0000 0.6817; neighbours 1 Zr at 1.99 Å, 6 Li at 2.03–2.42 Å
Volume 147.7 Å³ per formula unit, formation energy -2.377 eV/atom
Same arrangement of atoms: Li8TiO6, Li8SbS6, Li8CoO6, Li8TiS6

### LiSc2Os
Space group Fm-3m (No. 225), 16 atoms in the conventional cell
Cell: a = 6.506 Å
Li ×4 at 0.0000 0.0000 0.0000; neighbours 8 Sc at 2.82 Å, 6 Os at 3.25 Å
Sc ×8 at 0.2500 0.2500 0.7500; neighbours 4 Os at 2.82 Å, 4 Li at 2.82 Å, 6 Sc at 3.25 Å
Os ×4 at 0.5000 0.5000 0.5000; neighbours 8 Sc at 2.82 Å, 6 Li at 3.25 Å
Volume 68.9 Å³ per formula unit, formation energy -0.248 eV/atom
Same arrangement of atoms: HfCo2In, Y2RuIr, VRh2Sn, Sc2RuAg

### LiTa2Os
Space group Fm-3m (No. 225), 16 atoms in the conventional cell
Cell: a = 6.290 Å
Li ×4 at 0.0000 0.5000 0.5000; neighbours 8 Ta at 2.72 Å, 6 Os at 3.15 Å
Ta ×8 at 0.2500 0.2500 0.7500; neighbours 4 Li at 2.72 Å, 4 Os at 2.72 Å, 6 Ta at 3.15 Å
Os ×4 at 0.0000 0.5000 0.0000; neighbours 8 Ta at 2.72 Å, 6 Li at 3.15 Å
Volume 62.2 Å³ per formula unit, formation energy -0.019 eV/atom
Same arrangement of atoms: Lu2RuIr, EuAg2Pb, KNa2As, CuAu2Al

### LiWOs2
Space group Cm (No. 8), 8 atoms in the conventional cell
Cell: a = 9.190 Å, b = 2.710 Å, c = 4.630 Å, β = 99.78 °
Li ×2 at 0.3709 0.0000 0.2467; neighbours 3 W at 2.63–2.86 Å, 7 Os at 2.64–2.82 Å, 2 Li at 2.71 Å
Os ×2 at 0.3809 0.5000 0.7601; neighbours 5 Os at 2.59–2.86 Å, 4 Li at 2.64–2.72 Å, 4 W at 2.72–3.82 Å
Os ×2 at 0.6116 0.0000 0.9918; neighbours 5 Os at 2.59–2.86 Å, 3 Li at 2.68–2.82 Å, 4 W at 2.69 Å
W ×2 at 0.6363 0.5000 0.5014; neighbours 3 Li at 2.63–2.86 Å, 8 Os at 2.69–3.82 Å, 2 W at 2.71 Å
Volume 56.8 Å³ per formula unit, formation energy 0.387 eV/atom